Crystal structures (calculated, machine-learned potential, ±0.05 eV per atom)

### Be2Ta3
Space group P4/mbm (No. 127), 10 atoms in the conventional cell
Cell: a = 6.494 Å, c = 3.317 Å
Ta ×2 at 0.5000 0.5000 0.0000
Ta ×4 at 0.1785 0.6785 0.5000
Be ×4 at 0.6148 0.1148 0.0000
Volume 69.9 Å³ per formula unit, formation energy -1.01 eV per formula unit

---

### CaY2ZrO6
Space group R3 (No. 146), 30 atoms in the conventional cell
Cell: a = 5.688 Å, c = 14.906 Å
Ca ×3 at 0.0000 0.0000 0.0114
Y ×3 at 0.0000 0.0000 0.2907
Y ×3 at 0.6667 0.3333 0.1263
Zr ×3 at 0.3333 0.6667 0.1690
O ×9 at 0.3420 0.9496 0.0705
O ×9 at 0.3694 0.3593 0.2304
Volume 139.2 Å³ per formula unit, formation energy -37.78 eV per formula unit

---

### Sr4Ca2Cu4Bi4IO16
Space group C2/c (No. 15), 124 atoms in the conventional cell
Cell: a = 67.636 Å, b = 5.397 Å, c = 5.329 Å, β = 92.56 °
Sr ×8 at 0.4341 0.2473 0.0083
Sr ×8 at 0.3356 0.2548 0.9510
Ca ×8 at 0.3849 0.2497 0.9793
Cu ×8 at 0.3616 0.7502 0.9657
Cu ×8 at 0.4085 0.7500 0.9931
Bi ×8 at 0.4767 0.7311 0.0012
Bi ×8 at 0.2947 0.7738 0.9608
I ×4 at 0.2500 0.2500 0.0000
O ×8 at 0.4095 0.5002 0.7439
O ×8 at 0.3244 0.7112 0.9333
O ×8 at 0.4753 0.3519 0.1063
O ×8 at 0.0912 0.4993 0.7571
O ×8 at 0.3631 0.4997 0.7173
O ×8 at 0.2994 0.1432 0.8490
O ×8 at 0.1379 0.4994 0.7843
O ×8 at 0.4474 0.7766 0.0163
Volume 485.8 Å³ per formula unit, formation energy -57.72 eV per formula unit